Relaxed crystal structures (calculated, machine-learned potential, ±0.05 eV per atom)

### Sm3NiGe2
Space group Pnma (No. 62), 24 atoms in the conventional cell
Cell: a = 11.607 Å, b = 4.206 Å, c = 11.326 Å
Sm ×4 at 0.0551 0.2500 0.8741; neighbours 1 Ni at 2.88 Å, 5 Ge at 3.02–3.21 Å, 11 Sm at 3.77–4.21 Å
Sm ×4 at 0.2184 0.2500 0.1987; neighbours 2 Ni at 2.86 Å, 5 Ge at 3.03–3.60 Å, 10 Sm at 3.46–4.21 Å
Sm ×4 at 0.3796 0.2500 0.9416; neighbours 3 Ni at 3.00 Å, 5 Ge at 3.00–3.09 Å, 9 Sm at 3.46–4.21 Å
Ni ×4 at 0.1278 0.2500 0.6311; neighbours 3 Ge at 2.51 Å, 6 Sm at 2.86–3.01 Å
Ge ×4 at 0.4789 0.2500 0.1863; neighbours 2 Ni at 2.52 Å, 7 Sm at 3.00–3.07 Å
Ge ×4 at 0.3054 0.2500 0.5041; neighbours 1 Ni at 2.51 Å, 8 Sm at 3.03–3.60 Å
Volume 138.2 Å³ per formula unit, formation energy -5.12 eV per formula unit

### SrNi3Ge2
Space group P6_3/mmc (No. 194), 12 atoms in the conventional cell
Cell: a = 4.029 Å, c = 14.152 Å
Sr ×2 at 0.0000 0.0000 0.7500; neighbours 6 Ge at 3.19 Å, 8 Ni at 3.42–3.54 Å, 6 Sr at 4.03 Å
Ni ×2 at 0.0000 0.0000 0.5000; neighbours 6 Ni at 2.54 Å, 6 Ge at 2.69 Å, 2 Sr at 3.54 Å
Ni ×4 at 0.3333 0.6667 0.4271; neighbours 4 Ge at 2.35–2.39 Å, 3 Ni at 2.54 Å, 3 Sr at 3.42 Å
Ge ×4 at 0.3333 0.6667 0.5959; neighbours 7 Ni at 2.35–2.69 Å, 3 Sr at 3.19 Å
Volume 99.5 Å³ per formula unit, formation energy -2.92 eV per formula unit

### SrNiGe
Space group Pnma (No. 62), 12 atoms in the conventional cell
Cell: a = 5.679 Å, b = 4.156 Å, c = 11.353 Å
Sr ×4 at 0.1190 0.7500 0.1436; neighbours 5 Ni at 2.96–3.55 Å, 7 Ge at 3.31–3.59 Å, 6 Sr at 3.73–4.16 Å
Ni ×4 at 0.1010 0.7500 0.4562; neighbours 3 Ge at 2.30–2.38 Å, 2 Ni at 2.57 Å, 5 Sr at 2.96–3.55 Å
Ge ×4 at 0.3662 0.7500 0.8705; neighbours 3 Ni at 2.30–2.38 Å, 7 Sr at 3.31–3.59 Å
Volume 67.0 Å³ per formula unit, formation energy -1.58 eV per formula unit

### SrNiGe2
Space group Cmcm (No. 63), 16 atoms in the conventional cell
Cell: a = 4.355 Å, b = 17.252 Å, c = 4.156 Å
Sr ×4 at 0.0000 0.1079 0.7500; neighbours 10 Ge at 3.21–3.39 Å, 5 Ni at 3.26–3.65 Å, 6 Sr at 4.16–4.36 Å
Ni ×4 at 0.0000 0.3193 0.7500; neighbours 5 Ge at 2.38–2.48 Å, 5 Sr at 3.26–3.65 Å
Ge ×4 at 0.0000 0.4574 0.7500; neighbours 1 Ni at 2.38 Å, 2 Ge at 2.55 Å, 6 Sr at 3.21–3.39 Å
Ge ×4 at 0.5000 0.2500 0.7500; neighbours 4 Ni at 2.40–2.48 Å, 4 Sr at 3.21–3.28 Å
Volume 78.1 Å³ per formula unit, formation energy -2.22 eV per formula unit